# Crystal structures (calculated, ±0.05 eV/atom)

NaSn2As2
Space group R-3m (No. 166), 15 atoms in the conventional cell
Cell: a = 3.981 Å, c = 27.428 Å
Na ×3 at 0.3333 0.6667 0.6667; neighbours 6 As at 3.07 Å, 6 Na at 3.98 Å
Sn ×6 at 0.3333 0.6667 0.8768; neighbours 3 As at 2.66 Å, 3 Sn at 3.31 Å
As ×6 at 0.6667 0.3333 0.7409; neighbours 3 Sn at 2.66 Å, 3 Na at 3.07 Å
Volume 125.5 Å³ per formula unit, formation energy -0.303 eV/atom

Na2Sr3As4
Space group P2_1/c (No. 14), 36 atoms in the conventional cell
Cell: a = 9.484 Å, b = 9.199 Å, c = 13.699 Å, β = 123.18 °
Na ×4 at 0.7281 0.9660 0.1894; neighbours 5 As at 2.91–3.29 Å, 2 Na at 3.55–3.58 Å, 5 Sr at 3.64–4.19 Å
Na ×4 at 0.1304 0.7003 0.8627; neighbours 4 As at 2.87–3.13 Å, 6 Sr at 3.21–4.46 Å, 2 Na at 3.55–3.58 Å
Sr ×4 at 0.7372 0.0602 0.9346; neighbours 7 As at 3.07–3.57 Å, 3 Na at 3.21–3.77 Å, 5 Sr at 3.47–4.55 Å
Sr ×4 at 0.5762 0.9703 0.6458; neighbours 6 As at 2.99–3.18 Å, 5 Sr at 3.47–4.55 Å, 3 Na at 3.55–4.19 Å
Sr ×4 at 0.8947 0.8175 0.5690; neighbours 6 As at 3.03–3.82 Å, 5 Na at 3.54–4.46 Å, 5 Sr at 3.83–4.79 Å
As ×4 at 0.0397 0.0152 0.1858; neighbours 3 Na at 2.87–3.02 Å, 5 Sr at 3.07–3.43 Å
As ×4 at 0.2300 0.8987 0.6045; neighbours 1 As at 2.56 Å, 2 Na at 2.91–3.04 Å, 4 Sr at 3.03–3.28 Å
As ×4 at 0.5086 0.7796 0.9701; neighbours 1 As at 2.49 Å, 3 Na at 3.07–3.15 Å, 5 Sr at 3.13–3.57 Å
As ×4 at 0.4880 0.7786 0.7809; neighbours 2 As at 2.49–2.56 Å, 5 Sr at 2.99–3.82 Å, 1 Na at 3.29 Å
Volume 250.1 Å³ per formula unit, formation energy -0.883 eV/atom

Na2Sr3As4
Space group P2_1/c (No. 14), 36 atoms in the conventional cell
Cell: a = 8.195 Å, b = 7.456 Å, c = 17.534 Å, β = 117.86 °
Na ×4 at 0.2394 0.8551 0.2512; neighbours 5 As at 2.91–3.34 Å, 6 Sr at 3.44–3.74 Å, 2 Na at 3.46–3.65 Å
Na ×4 at 0.4519 0.6823 0.1239; neighbours 6 As at 3.01–3.19 Å, 2 Na at 3.46–3.65 Å, 8 Sr at 3.83–4.45 Å
Sr ×4 at 0.9057 0.5212 0.0990; neighbours 7 As at 3.18–3.71 Å, 5 Na at 3.57–4.45 Å, 6 Sr at 3.85–4.67 Å
Sr ×4 at 0.7880 0.4790 0.5995; neighbours 7 As at 3.19–3.72 Å, 4 Na at 3.62–4.11 Å, 7 Sr at 3.85–4.67 Å
Sr ×4 at 0.3097 0.3220 0.6291; neighbours 6 As at 3.04–3.18 Å, 5 Na at 3.44–3.95 Å, 5 Sr at 3.99–4.35 Å
As ×4 at 0.0695 0.8491 0.0368; neighbours 1 As at 2.58 Å, 2 Na at 3.04–3.34 Å, 6 Sr at 3.09–3.71 Å
As ×4 at 0.5040 0.1482 0.5366; neighbours 1 As at 2.54 Å, 3 Na at 3.01–3.31 Å, 5 Sr at 3.04–3.72 Å
As ×4 at 0.8809 0.7378 0.2511; neighbours 1 As at 2.51 Å, 3 Na at 3.01–3.19 Å, 5 Sr at 3.18–3.20 Å
As ×4 at 0.6660 0.9797 0.2497; neighbours 1 As at 2.51 Å, 3 Na at 2.91–3.18 Å, 4 Sr at 3.04–3.28 Å
Volume 236.8 Å³ per formula unit, formation energy -1.010 eV/atom